Relaxed crystal structures (calculated, machine-learned potential, ±5 kJ/mol per atom)

Ba2CuEr2PtO8
Space group Pnma (No. 62), 56 atoms in the conventional cell
Cell: a = 13.107 Å, b = 5.642 Å, c = 10.258 Å
Ba ×4 at 0.4230 0.7500 0.9093; neighbours 12 O at 2.80–3.34 Å
Ba ×4 at 0.2063 0.7500 0.1865; neighbours 11 O at 2.61–3.16 Å
Er ×4 at 0.4173 0.7500 0.5148; neighbours 7 O at 2.25–2.36 Å
Er ×4 at 0.1417 0.7500 0.8126; neighbours 7 O at 2.22–2.41 Å
Cu ×4 at 0.4601 0.7500 0.2329; neighbours 5 O at 1.97–2.11 Å
Pt ×4 at 0.1943 0.7500 0.5333; neighbours 6 O at 2.01–2.06 Å
O ×4 at 0.2964 0.7500 0.6859; neighbours 1 Pt at 2.06 Å, 2 Er at 2.36–2.41 Å, 3 Ba at 2.82 Å
O ×8 at 0.2167 0.0096 0.9433; neighbours 1 Pt at 2.01 Å, 2 Er at 2.22–2.34 Å, 3 Ba at 2.90–3.13 Å
O ×8 at 0.1140 0.5075 0.6377; neighbours 1 Cu at 2.00 Å, 1 Pt at 2.03 Å, 1 Er at 2.28 Å, 3 Ba at 2.80–2.89 Å
O ×8 at 0.0075 0.0062 0.8637; neighbours 1 Cu at 1.97 Å, 3 Er at 2.25–2.34 Å, 2 Ba at 3.16–3.34 Å
O ×4 at 0.5886 0.7500 0.1083; neighbours 1 Pt at 2.01 Å, 1 Cu at 2.11 Å, 4 Ba at 2.61–2.98 Å
Volume 189.7 Å³ per formula unit, formation energy -3548 kJ/mol

RbCuGd2S4
Space group Cmcm (No. 63), 32 atoms in the conventional cell
Cell: a = 3.989 Å, b = 13.676 Å, c = 13.771 Å
Rb ×4 at 0.0000 0.3917 0.2500; neighbours 8 S at 3.19–3.75 Å
Gd ×8 at 0.0000 0.1339 0.4382; neighbours 6 S at 2.72–2.84 Å
Cu ×4 at 0.0000 0.3353 0.7500; neighbours 4 S at 2.34 Å
S ×4 at 0.5000 0.0000 0.5000; neighbours 4 Gd at 2.84 Å, 2 Rb at 3.75 Å
S ×8 at 0.5000 0.2614 0.1096; neighbours 1 Cu at 2.34 Å, 3 Gd at 2.73–2.76 Å, 2 Rb at 3.30 Å
S ×4 at 0.5000 0.4263 0.7500; neighbours 2 Cu at 2.35 Å, 2 Gd at 2.72 Å, 2 Rb at 3.19 Å
Volume 187.8 Å³ per formula unit, formation energy -1472 kJ/mol

PmAu2Sn
Space group Fm-3m (No. 225), 16 atoms in the conventional cell
Cell: a = 6.995 Å
Pm ×4 at 0.0000 0.5000 0.0000; neighbours 8 Au at 3.03 Å, 6 Sn at 3.50 Å, 12 Pm at 4.95 Å
Sn ×4 at 0.5000 0.5000 0.0000; neighbours 8 Au at 3.03 Å, 6 Pm at 3.50 Å
Au ×8 at 0.2500 0.7500 0.2500; neighbours 4 Sn at 3.03 Å, 4 Pm at 3.03 Å
Volume 85.6 Å³ per formula unit, formation energy -266 kJ/mol
Same arrangement of atoms: MgNdAu2, PrAu2Cd

KMg14Cd
Space group P-6m2 (No. 187), 16 atoms in the conventional cell
Cell: a = 6.505 Å, c = 10.525 Å
K ×1 at 0.6667 0.3333 0.0000; neighbours 12 Mg at 3.25–3.38 Å
Mg ×3 at 0.6757 0.8379 0.0000; neighbours 10 Mg at 3.16–3.34 Å, 2 K at 3.25 Å
Mg ×3 at 0.6583 0.8292 0.5000; neighbours 10 Mg at 3.11–3.33 Å, 2 Cd at 3.25 Å
Mg ×6 at 0.8358 0.1642 0.2652; neighbours 10 Mg at 3.11–3.34 Å, 1 Cd at 3.12 Å, 1 K at 3.38 Å
Mg ×2 at 0.3333 0.6667 0.2423; neighbours 12 Mg at 3.20–3.27 Å
Cd ×1 at 0.6667 0.3333 0.5000; neighbours 12 Mg at 3.12–3.25 Å
Volume 385.7 Å³ per formula unit, formation energy 138 kJ/mol
Same arrangement of atoms: Mg14SnBi, Mg14HfFe, SrMg14Zr, Mg14VZn